# Relaxed crystal structures (computed, from a machine-learned potential, ±0.03 eV per atom)

AlInBr4
Space group P2/c (No. 13), 24 atoms in the conventional cell
Cell: a = 8.698 Å, b = 7.321 Å, c = 12.993 Å, β = 106.38 °
Al ×4 at 0.7857 0.7837 0.5452; neighbours 4 Br at 2.29–2.31 Å
In ×2 at 0.5000 0.8980 0.7500; neighbours 6 Br at 3.27–3.43 Å
In ×2 at 0.0000 0.3669 0.7500; neighbours 8 Br at 3.33–3.53 Å
Br ×4 at 0.6991 0.2596 0.8620; neighbours 1 Al at 2.31 Å, 2 In at 3.27–3.43 Å
Br ×4 at 0.6578 0.5727 0.6240; neighbours 1 Al at 2.30 Å, 2 In at 3.33–3.39 Å
Br ×4 at 0.0569 0.7372 0.6051; neighbours 1 Al at 2.29 Å, 1 In at 3.42 Å
Br ×4 at 0.7134 0.9292 0.0865; neighbours 1 Al at 2.30 Å, 2 In at 3.43–3.53 Å
Volume 198.5 Å³ per formula unit, formation energy -7.05 eV per formula unit

K2AlInBr6
Space group Fm-3m (No. 225), 40 atoms in the conventional cell
Cell: a = 11.045 Å
K ×8 at 0.2500 0.7500 0.7500; neighbours 12 Br at 3.91 Å
Al ×4 at 0.5000 0.0000 0.0000; neighbours 6 Br at 2.48 Å
In ×4 at 0.0000 0.0000 0.0000; neighbours 6 Br at 3.04 Å
Br ×24 at 0.2249 0.5000 0.0000; neighbours 1 Al at 2.48 Å, 1 In at 3.04 Å, 4 K at 3.91 Å
Volume 336.8 Å³ per formula unit, formation energy -13.95 eV per formula unit
Same arrangement of atoms: Rb2AgPrF6, Rb2AgAlBr6, K2LiCrF6, Ba2YReO6

KAl2Br7
Space group P2_1/c (No. 14), 40 atoms in the conventional cell
Cell: a = 10.470 Å, b = 10.600 Å, c = 14.200 Å, β = 123.13 °
K ×4 at 0.8943 0.3860 0.6223; neighbours 9 Br at 3.30–3.81 Å
Al ×4 at 0.6053 0.2910 0.2061; neighbours 4 Br at 2.26–2.43 Å
Al ×4 at 0.1745 0.2159 0.4562; neighbours 4 Br at 2.27–2.41 Å
Br ×4 at 0.3813 0.4201 0.0858; neighbours 2 Al at 2.41–2.43 Å
Br ×4 at 0.1618 0.1247 0.0591; neighbours 1 Al at 2.28 Å, 2 K at 3.38–3.42 Å
Br ×4 at 0.2134 0.2094 0.8241; neighbours 1 Al at 2.27 Å, 2 K at 3.52–3.81 Å
Br ×4 at 0.9706 0.4160 0.8793; neighbours 1 Al at 2.27 Å, 1 K at 3.30 Å
Br ×4 at 0.6212 0.2207 0.8715; neighbours 1 Al at 2.27 Å, 1 K at 3.32 Å
Br ×4 at 0.7938 0.0989 0.7074; neighbours 1 Al at 2.28 Å, 2 K at 3.60–3.64 Å
Br ×4 at 0.5669 0.3972 0.6192; neighbours 1 Al at 2.26 Å, 1 K at 3.41 Å
Volume 329.9 Å³ per formula unit, formation energy -14.93 eV per formula unit